J2SO4 (Pnma), J = K, Rb and Cs (computed, machine-learned potential, ±0.03 eV per atom)

compound,a (Å),b (Å),c (Å),volume per formula unit (Å³),formation energy (eV per formula unit)
K2SO4,7.400,5.699,9.964,105.0,-15.03
Rb2SO4,7.746,5.902,10.326,118.0,-15.01
Cs2SO4,8.156,6.186,10.829,136.6,-15.09

---

Crystal structures (±0.7 kcal/mol per atom)

ZnTiS3O12
Space group R3c (No. 161), 102 atoms in the conventional cell
Cell: a = 8.154 Å, c = 23.483 Å
Ti ×6 at 0.6667 0.3333 0.9859
Zn ×6 at 0.6667 0.3333 0.6815
S ×18 at 0.6189 0.6614 0.9172
O ×18 at 0.5615 0.7470 0.9607
O ×18 at 0.7815 0.9349 0.7006
O ×18 at 0.6384 0.1162 0.7327
O ×18 at 0.5971 0.4792 0.9386
Volume 225.4 Å³ per formula unit, formation energy −729 kcal/mol

TlSO4
Space group R32 (No. 155), 36 atoms in the conventional cell
Cell: a = 4.845 Å, c = 25.571 Å
Tl ×3 at 0.0000 0.0000 0.0000
Tl ×3 at 0.6667 0.3333 0.8333
S ×6 at 0.0000 0.0000 0.7412
O ×18 at 0.0481 0.6727 0.9452
O ×6 at 0.0000 0.0000 0.7977
Volume 86.6 Å³ per formula unit, formation energy −188 kcal/mol

Tl2S2O3
Space group Pnma (No. 62), 28 atoms in the conventional cell
Cell: a = 8.488 Å, b = 6.082 Å, c = 10.653 Å
Tl ×4 at 0.6472 0.7500 0.1057
Tl ×4 at 0.4651 0.7500 0.6875
S ×4 at 0.5255 0.7500 0.3913
S ×4 at 0.7550 0.7500 0.4434
O ×4 at 0.7622 0.7500 0.5817
O ×8 at 0.8297 0.9494 0.3924
Volume 137.5 Å³ per formula unit, formation energy −165 kcal/mol

Tl2S2O15
Space group P1 (No. 1), 76 atoms in the conventional cell
Cell: a = 7.176 Å, b = 11.665 Å, c = 12.750 Å, α = 90.00 °, β = 89.58 °, γ = 88.83 °
Tl: neighbours 6 O at 1.99–3.02 Å
S: neighbours 4 O at 1.43–1.78 Å
O: neighbours 0 to 1 S at 1.43–1.78 Å, 0 to 2 Tl at 1.99–3.02 Å, 0 to 2 O at 1.26–1.31 Å
Volume 266.7 Å³ per formula unit, formation energy −182 kcal/mol

Tl3S2O8
Space group R-3m (No. 166), 39 atoms in the conventional cell
Cell: a = 5.534 Å, c = 21.715 Å
Tl ×3 at 0.3333 0.6667 0.6667
Tl ×6 at 0.3333 0.6667 0.4623
S ×6 at 0.0000 0.0000 0.6098
O ×18 at 0.1457 0.8543 0.5859
O ×6 at 0.3333 0.6667 0.3435
Volume 192.0 Å³ per formula unit, formation energy −399 kcal/mol

Tl2SO3
Space group P2_1/c (No. 14), 24 atoms in the conventional cell
Cell: a = 4.891 Å, b = 8.475 Å, c = 12.116 Å, β = 108.10 °
Tl ×4 at 0.3892 0.5309 0.6546
Tl ×4 at 0.8116 0.6515 0.0916
S ×4 at 0.8888 0.2567 0.1110
O ×4 at 0.7977 0.7550 0.3887
O ×4 at 0.7747 0.0915 0.0706
O ×4 at 0.7401 0.3665 0.0086
Volume 119.3 Å³ per formula unit, formation energy −152 kcal/mol

TlVS2O8
Space group P-3 (No. 147), 12 atoms in the conventional cell
Cell: a = 4.798 Å, c = 8.287 Å
Tl ×1 at 0.0000 0.0000 0.5000
V ×1 at 0.0000 0.0000 0.0000
S ×2 at 0.6667 0.3333 0.7961
O ×6 at 0.9370 0.2972 0.8567
O ×2 at 0.6667 0.3333 0.6214
Volume 165.2 Å³ per formula unit, formation energy −488 kcal/mol

Tl2VS2O10
Space group P1 (No. 1), 30 atoms in the conventional cell
Cell: a = 4.542 Å, b = 8.787 Å, c = 11.656 Å, α = 98.92 °, β = 96.06 °, γ = 97.36 °
Tl ×1 at 0.9213 0.3787 0.4310
Tl ×1 at 0.8626 0.5465 0.9726
Tl ×1 at 0.7408 0.8315 0.5495
Tl ×1 at 0.0788 0.1110 0.0423
V ×1 at 0.0325 0.7521 0.2411
V ×1 at 0.0168 0.2624 0.7395
S ×1 at 0.4535 0.4819 0.1940
S ×1 at 0.5578 0.5102 0.7035
S ×1 at 0.4544 0.0198 0.7844
S ×1 at 0.5882 0.0103 0.2914
O ×1 at 0.5418 0.3996 0.0873
O ×1 at 0.4165 0.5563 0.5999
O ×1 at 0.8421 0.7366 0.0868
O ×1 at 0.1163 0.2096 0.6118
O ×1 at 0.2168 0.7231 0.3611
O ×1 at 0.9090 0.3413 0.8880
O ×1 at 0.3094 0.3788 0.2626
O ×1 at 0.7525 0.6362 0.7826
O ×1 at 0.2435 0.5896 0.1538
O ×1 at 0.7328 0.3824 0.6632
O ×1 at 0.2707 0.1477 0.8223
O ×1 at 0.7952 0.8925 0.3134
O ×1 at 0.2717 0.8956 0.7020
O ×1 at 0.7269 0.1212 0.2275
O ×1 at 0.5857 0.9767 0.8900
O ×1 at 0.5089 0.0743 0.4031
O ×1 at 0.6920 0.0893 0.7178
O ×1 at 0.3144 0.9183 0.2123
O ×1 at 0.7199 0.5796 0.2682
O ×1 at 0.3274 0.4469 0.7756
Volume 226.0 Å³ per formula unit, formation energy −534 kcal/mol